Crystal structures (calculated, machine-learned potential, ±0.03 eV/atom)

### K4MgV6O16
Space group P1 (No. 1), 27 atoms in the conventional cell
Cell: a = 5.149 Å, b = 8.777 Å, c = 8.993 Å, α = 87.32 °, β = 88.72 °, γ = 88.94 °
K ×1 at 0.2140 0.3635 0.8279; neighbours 9 O at 2.65–3.47 Å
K ×1 at 0.1912 0.1910 0.3441; neighbours 9 O at 2.76–3.40 Å
K ×1 at 0.1452 0.7459 0.5619; neighbours 9 O at 2.59–3.51 Å
K ×1 at 0.1859 0.6785 0.1546; neighbours 9 O at 2.72–3.35 Å
Mg ×1 at 0.1487 0.9349 0.8362; neighbours 5 O at 1.98–2.07 Å
V ×1 at 0.6377 0.1108 0.6478; neighbours 4 O at 1.70–1.88 Å
V ×1 at 0.6558 0.6668 0.8446; neighbours 4 O at 1.70–1.87 Å
V ×1 at 0.6331 0.8794 0.3597; neighbours 4 O at 1.64–1.77 Å
V ×1 at 0.6689 0.3817 0.1260; neighbours 4 O at 1.64–1.77 Å
V ×1 at 0.6025 0.0123 0.0054; neighbours 5 O at 1.64–1.97 Å
V ×1 at 0.6669 0.4886 0.4938; neighbours 5 O at 1.62–1.99 Å
O ×1 at 0.9816 0.4783 0.4925; neighbours 1 V at 1.62 Å, 3 K at 2.62–3.37 Å
O ×1 at 0.9210 0.9992 0.0032; neighbours 1 V at 1.64 Å, 1 Mg at 1.98 Å, 1 K at 3.35 Å
O ×1 at 0.5581 0.5259 0.9976; neighbours 2 V at 1.77–1.87 Å, 2 K at 2.72–2.81 Å
O ×1 at 0.4997 0.9799 0.5108; neighbours 2 V at 1.77–1.88 Å, 2 K at 2.79–2.82 Å
O ×1 at 0.9880 0.3773 0.1174; neighbours 1 V at 1.64 Å, 3 K at 2.77–2.89 Å
O ×1 at 0.9464 0.9049 0.3415; neighbours 1 V at 1.64 Å, 3 K at 2.59–2.90 Å
O ×1 at 0.9483 0.0471 0.6751; neighbours 1 V at 1.70 Å, 1 Mg at 2.01 Å, 3 K at 3.03–3.47 Å
O ×1 at 0.9696 0.7257 0.8378; neighbours 1 V at 1.70 Å, 1 Mg at 2.07 Å, 3 K at 2.62–3.40 Å
O ×1 at 0.5592 0.4149 0.3052; neighbours 2 V at 1.73–1.94 Å, 2 K at 2.76–3.25 Å
O ×1 at 0.5551 0.5839 0.6823; neighbours 2 V at 1.75–1.99 Å, 3 K at 2.74–3.51 Å
O ×1 at 0.4657 0.8258 0.9254; neighbours 2 V at 1.86–1.97 Å, 1 Mg at 2.04 Å, 1 K at 2.77 Å
O ×1 at 0.4442 0.0908 0.8234; neighbours 2 V at 1.85–1.94 Å, 1 Mg at 2.06 Å, 1 K at 2.65 Å
O ×1 at 0.4788 0.9377 0.1983; neighbours 2 V at 1.72–1.92 Å, 2 K at 2.80–2.99 Å
O ×1 at 0.5378 0.2137 0.0774; neighbours 2 V at 1.71–1.93 Å, 2 K at 2.96–3.06 Å
O ×1 at 0.5729 0.6884 0.3992; neighbours 2 V at 1.73–1.97 Å, 3 K at 2.67–3.38 Å
O ×1 at 0.5578 0.2959 0.5825; neighbours 2 V at 1.75–1.92 Å, 2 K at 2.87–3.07 Å
Volume 405.8 Å³ per formula unit, formation energy -2.452 eV/atom

### K4MgV6O16
Space group P1 (No. 1), 27 atoms in the conventional cell
Cell: a = 5.295 Å, b = 8.515 Å, c = 8.991 Å, α = 89.81 °, β = 89.74 °, γ = 88.72 °
K ×1 at 0.8377 0.3671 0.3461; neighbours 8 O at 2.56–3.40 Å
K ×1 at 0.8434 0.1521 0.6803; neighbours 8 O at 2.58–3.16 Å
K ×1 at 0.8154 0.8121 0.3407; neighbours 7 O at 2.60–3.06 Å
K ×1 at 0.8464 0.6751 0.8088; neighbours 8 O at 2.62–3.36 Å
Mg ×1 at 0.8472 0.3388 0.9997; neighbours 5 O at 1.97–2.28 Å
V ×1 at 0.3347 0.1238 0.3572; neighbours 4 O at 1.63–1.80 Å
V ×1 at 0.3237 0.6074 0.1173; neighbours 4 O at 1.74–1.89 Å
V ×1 at 0.3718 0.8841 0.6418; neighbours 4 O at 1.63–1.81 Å
V ×1 at 0.3861 0.3796 0.8306; neighbours 4 O at 1.70–1.91 Å
V ×1 at 0.3589 0.0285 0.0012; neighbours 5 O at 1.63–2.00 Å
V ×1 at 0.3517 0.5274 0.4900; neighbours 5 O at 1.62–1.99 Å
O ×1 at 0.0530 0.5663 0.5136; neighbours 1 V at 1.62 Å, 3 K at 2.56–3.01 Å
O ×1 at 0.0752 0.1081 0.9986; neighbours 1 V at 1.63 Å, 1 Mg at 2.28 Å, 1 K at 3.14 Å
O ×1 at 0.5411 0.5030 0.9806; neighbours 2 V at 1.89–1.91 Å, 1 Mg at 2.12 Å, 1 K at 2.69 Å
O ×1 at 0.4892 0.0259 0.5101; neighbours 2 V at 1.80 Å, 2 K at 2.67–2.91 Å
O ×1 at 0.0648 0.3822 0.8273; neighbours 1 V at 1.70 Å, 1 Mg at 1.97 Å, 2 K at 2.66–2.73 Å
O ×1 at 0.0633 0.8827 0.6370; neighbours 1 V at 1.63 Å, 3 K at 2.58–3.04 Å
O ×1 at 0.0351 0.0818 0.3538; neighbours 1 V at 1.63 Å, 3 K at 2.60–3.16 Å
O ×1 at 0.0544 0.4946 0.1194; neighbours 1 V at 1.74 Å, 1 Mg at 2.05 Å, 2 K at 2.58–3.36 Å
O ×1 at 0.5193 0.4122 0.6567; neighbours 2 V at 1.74–1.99 Å, 3 K at 2.78–3.27 Å
O ×1 at 0.4693 0.5973 0.3041; neighbours 2 V at 1.85–1.88 Å, 2 K at 2.64–2.76 Å
O ×1 at 0.3046 0.8066 0.0666; neighbours 2 V at 1.76–2.00 Å
O ×1 at 0.4955 0.0740 0.1961; neighbours 2 V at 1.73–1.94 Å, 2 K at 3.06–3.40 Å
O ×1 at 0.4788 0.9306 0.8154; neighbours 2 V at 1.71–1.97 Å, 2 K at 2.89–2.98 Å
O ×1 at 0.5523 0.2106 0.9253; neighbours 2 V at 1.87–1.99 Å, 1 Mg at 2.04 Å, 1 K at 2.72 Å
O ×1 at 0.5009 0.7095 0.5860; neighbours 2 V at 1.70–1.96 Å, 2 K at 2.73–2.90 Å
O ×1 at 0.3476 0.3186 0.3957; neighbours 2 V at 1.70–1.97 Å, 2 K at 2.67–2.76 Å
Volume 405.2 Å³ per formula unit, formation energy -2.405 eV/atom